Relaxed crystal structures (computed, ±0.05 eV/atom)

### K3CuO2
Space group P4_12_12 (No. 92), 48 atoms in the conventional cell
Cell: a = 8.552 Å, c = 13.097 Å
K ×8 at 0.0629 0.4663 0.4991; neighbours 4 O at 2.74–2.82 Å
K ×8 at 0.7656 0.3528 0.6437; neighbours 4 O at 2.60–3.03 Å
K ×4 at 0.9433 0.9433 0.0000; neighbours 4 O at 2.75–2.86 Å
K ×4 at 0.5237 0.5237 0.0000; neighbours 4 O at 2.71–2.85 Å
Cu ×8 at 0.7346 0.7362 0.1657; neighbours 2 O at 1.80 Å
O ×8 at 0.7627 0.0234 0.4168; neighbours 1 Cu at 1.81 Å, 6 K at 2.61–2.89 Å
O ×8 at 0.7669 0.4452 0.4201; neighbours 1 Cu at 1.80 Å, 6 K at 2.60–3.03 Å
Volume 119.7 Å³ per formula unit, formation energy -1.250 eV/atom

### Rb3HS2O8
Space group Cc (No. 9), 56 atoms in the conventional cell
Cell: a = 14.972 Å, b = 5.830 Å, c = 10.042 Å, β = 102.49 °
Rb ×4 at 0.5028 0.2464 0.7506; neighbours 11 O at 2.80–3.75 Å
Rb ×4 at 0.6908 0.2289 0.1523; neighbours 10 O at 2.92–3.42 Å
Rb ×4 at 0.8050 0.7309 0.3485; neighbours 10 O at 2.88–3.37 Å
H ×4 at 0.9980 0.0391 0.5129; neighbours 1 O at 1.03 Å
S ×4 at 0.8806 0.2248 0.5366; neighbours 4 O at 1.45–1.58 Å
S ×4 at 0.6137 0.7228 0.9633; neighbours 4 O at 1.47–1.51 Å
O ×4 at 0.8474 0.2334 0.3894; neighbours 1 S at 1.46 Å, 4 Rb at 2.96–3.01 Å
O ×4 at 0.6521 0.7329 0.1112; neighbours 1 S at 1.47 Å, 4 Rb at 2.88–3.01 Å
O ×4 at 0.8697 0.4387 0.6044; neighbours 1 S at 1.45 Å, 4 Rb at 2.84–3.42 Å
O ×4 at 0.6301 0.9384 0.8973; neighbours 1 S at 1.47 Å, 4 Rb at 2.80–3.37 Å
O ×4 at 0.9872 0.1902 0.5600; neighbours 1 H at 1.03 Å, 1 S at 1.58 Å, 4 Rb at 3.03–3.75 Å
O ×4 at 0.5123 0.6842 0.9431; neighbours 1 S at 1.51 Å, 3 Rb at 3.08–3.19 Å
O ×4 at 0.8466 0.0262 0.5980; neighbours 1 S at 1.45 Å, 4 Rb at 2.92–3.07 Å
O ×4 at 0.6525 0.5269 0.9025; neighbours 1 S at 1.47 Å, 4 Rb at 2.88–3.05 Å
Volume 213.9 Å³ per formula unit, formation energy -1.956 eV/atom

### MgCd4Tc4O12
Space group P1 (No. 1), 21 atoms in the conventional cell
Cell: a = 5.425 Å, b = 5.648 Å, c = 7.841 Å, α = 93.91 °, β = 90.21 °, γ = 90.25 °
Mg ×1 at 0.1163 0.1762 0.6218; neighbours 5 O at 1.90–2.26 Å
Cd ×1 at 0.5342 0.4566 0.7329; neighbours 5 O at 2.17–2.54 Å
Cd ×1 at 0.9791 0.8622 0.8076; neighbours 6 O at 2.19–2.48 Å
Cd ×1 at 0.4835 0.5493 0.2371; neighbours 5 O at 2.22–2.52 Å
Cd ×1 at 0.0160 0.0540 0.2380; neighbours 6 O at 2.24–2.59 Å
Tc ×1 at 0.0019 0.4693 0.0020; neighbours 6 O at 1.98–2.15 Å
Tc ×1 at 0.5191 0.0087 0.4863; neighbours 6 O at 1.98–2.18 Å
Tc ×1 at 0.9965 0.5434 0.4777; neighbours 6 O at 1.97–2.22 Å
Tc ×1 at 0.4963 0.9878 0.9974; neighbours 6 O at 2.00–2.10 Å
O ×1 at 0.8037 0.1738 0.9349; neighbours 2 Tc at 2.02–2.05 Å, 1 Cd at 2.19 Å
O ×1 at 0.7085 0.7355 0.5618; neighbours 2 Tc at 1.98 Å, 2 Cd at 2.34–2.48 Å
O ×1 at 0.1858 0.8469 0.4487; neighbours 2 Tc at 2.02 Å, 1 Mg at 2.26 Å, 1 Cd at 2.28 Å
O ×1 at 0.2959 0.2758 0.0604; neighbours 2 Tc at 2.00 Å, 2 Cd at 2.24–2.46 Å
O ×1 at 0.1986 0.7803 0.0571; neighbours 2 Tc at 2.07 Å, 3 Cd at 2.26–2.52 Å
O ×1 at 0.3056 0.3171 0.4342; neighbours 1 Mg at 2.00 Å, 2 Tc at 2.13–2.16 Å, 2 Cd at 2.31–2.59 Å
O ×1 at 0.7955 0.2413 0.5399; neighbours 1 Mg at 1.90 Å, 2 Tc at 2.01–2.11 Å, 1 Cd at 2.36 Å
O ×1 at 0.6885 0.6693 0.9487; neighbours 2 Tc at 2.10 Å, 2 Cd at 2.17–2.25 Å
O ×1 at 0.3786 0.0335 0.7473; neighbours 1 Mg at 1.94 Å, 2 Tc at 2.09–2.18 Å, 2 Cd at 2.43–2.54 Å
O ×1 at 0.1208 0.4992 0.7432; neighbours 1 Mg at 2.00 Å, 2 Tc at 2.15–2.22 Å, 2 Cd at 2.22–2.26 Å
O ×1 at 0.6169 0.9533 0.2404; neighbours 2 Tc at 2.01–2.03 Å, 2 Cd at 2.24–2.39 Å
O ×1 at 0.8838 0.4676 0.2406; neighbours 2 Tc at 1.97 Å, 2 Cd at 2.22–2.45 Å
Volume 239.7 Å³ per formula unit, formation energy -1.333 eV/atom

### Mg4Si3
Space group P1 (No. 1), 28 atoms in the conventional cell
Cell: a = 6.404 Å, b = 7.917 Å, c = 11.652 Å, α = 90.33 °, β = 95.80 °, γ = 110.26 °
Mg ×1 at 0.6794 0.9823 0.9214; neighbours 5 Si at 2.62–2.99 Å, 6 Mg at 3.20–3.50 Å
Mg ×1 at 0.6960 0.5353 0.8793; neighbours 4 Si at 2.72–2.84 Å, 6 Mg at 3.00–3.30 Å
Mg ×1 at 0.0604 0.8321 0.3858; neighbours 4 Si at 2.68–2.89 Å, 7 Mg at 3.04–3.49 Å
Mg ×1 at 0.2727 0.5582 0.2644; neighbours 3 Si at 2.70–2.75 Å, 6 Mg at 2.97–3.39 Å
Mg ×1 at 0.1311 0.8430 0.8824; neighbours 4 Si at 2.69–2.92 Å, 6 Mg at 3.00–3.50 Å
Mg ×1 at 0.0830 0.3575 0.8820; neighbours 6 Si at 2.68–3.05 Å, 4 Mg at 3.17–3.33 Å
Mg ×1 at 0.5957 0.8911 0.4032; neighbours 4 Si at 2.72–3.00 Å, 8 Mg at 3.06–3.48 Å
Mg ×1 at 0.4139 0.2396 0.4123; neighbours 5 Si at 2.67–2.87 Å, 6 Mg at 3.07–3.45 Å
Mg ×1 at 0.3123 0.9163 0.6389; neighbours 5 Si at 2.69–2.93 Å, 7 Mg at 3.15–3.48 Å
Mg ×1 at 0.3620 0.3590 0.6560; neighbours 5 Si at 2.68–3.00 Å, 6 Mg at 3.07–3.46 Å
Mg ×1 at 0.8144 0.7922 0.1444; neighbours 5 Si at 2.74–2.97 Å, 5 Mg at 3.04–3.46 Å
Mg ×1 at 0.9110 0.3127 0.3885; neighbours 5 Si at 2.72–2.85 Å, 5 Mg at 2.97–3.45 Å
Mg ×1 at 0.9353 0.5089 0.6478; neighbours 5 Si at 2.74–2.90 Å, 7 Mg at 3.15–3.46 Å
Mg ×1 at 0.7716 0.8374 0.6788; neighbours 4 Si at 2.73–2.87 Å, 7 Mg at 3.12–3.38 Å
Mg ×1 at 0.4971 0.3629 0.1110; neighbours 5 Si at 2.70–3.14 Å, 4 Mg at 3.11–3.30 Å
Mg ×1 at 0.3926 0.9481 0.1584; neighbours 4 Si at 2.85–3.12 Å, 8 Mg at 3.11–3.49 Å
Si ×1 at 0.7113 0.1488 0.5765; neighbours 2 Si at 2.40 Å, 6 Mg at 2.72–2.87 Å
Si ×1 at 0.2427 0.6079 0.4905; neighbours 1 Si at 2.39 Å, 7 Mg at 2.68–3.00 Å
Si ×1 at 0.1104 0.1023 0.0268; neighbours 2 Si at 2.47–2.52 Å, 6 Mg at 2.68–2.97 Å
Si ×1 at 0.0384 0.5813 0.0627; neighbours 2 Si at 2.46 Å, 6 Mg at 2.70–3.12 Å
Si ×1 at 0.3701 0.6572 0.7827; neighbours 1 Si at 2.52 Å, 8 Mg at 2.74–2.99 Å
Si ×1 at 0.6573 0.2199 0.7697; neighbours 1 Si at 2.40 Å, 6 Mg at 2.62–2.93 Å
Si ×1 at 0.6974 0.5466 0.3122; neighbours 1 Si at 2.39 Å, 6 Mg at 2.68–2.82 Å
Si ×1 at 0.0903 0.1275 0.2367; neighbours 2 Si at 2.43–2.47 Å, 6 Mg at 2.67–3.14 Å
Si ×1 at 0.6052 0.5813 0.5029; neighbours 2 Si at 2.39 Å, 5 Mg at 2.71–2.79 Å
Si ×1 at 0.0392 0.0797 0.5408; neighbours 1 Si at 2.42 Å, 7 Mg at 2.68–3.00 Å
Si ×1 at 0.4154 0.6667 0.0003; neighbours 2 Si at 2.46–2.52 Å, 7 Mg at 2.71–2.93 Å
Si ×1 at 0.8746 0.2610 0.1076; neighbours 3 Si at 2.43–2.52 Å, 3 Mg at 2.80–3.05 Å
Volume 137.7 Å³ per formula unit, formation energy 0.045 eV/atom

### DyCo4B
Space group P6/mmm (No. 191), 12 atoms in the conventional cell
Cell: a = 5.007 Å, c = 6.812 Å
Dy ×1 at 0.0000 0.0000 0.0000; neighbours 18 Co at 2.89–3.18 Å, 2 Dy at 3.41 Å
Dy ×1 at 0.0000 0.0000 0.5000; neighbours 6 B at 2.89 Å, 12 Co at 2.89 Å, 2 Dy at 3.41 Å
Co ×2 at 0.6667 0.3333 0.0000; neighbours 9 Co at 2.44–2.89 Å, 3 Dy at 2.89 Å
Co ×6 at 0.5000 0.5000 0.7123; neighbours 2 B at 2.04 Å, 7 Co at 2.44–2.89 Å, 4 Dy at 2.89–3.18 Å
B ×2 at 0.6667 0.3333 0.5000; neighbours 6 Co at 2.04 Å, 3 Dy at 2.89 Å
Volume 73.9 Å³ per formula unit, formation energy -0.274 eV/atom

### MgCu6OF11
Space group P1 (No. 1), 19 atoms in the conventional cell
Cell: a = 4.833 Å, b = 5.224 Å, c = 8.908 Å, α = 93.65 °, β = 91.60 °, γ = 93.56 °
Mg ×1 at 0.4287 0.3302 0.0810; neighbours 5 F at 1.97–2.27 Å, 1 O at 2.14 Å
Cu ×1 at 0.9943 0.8334 0.1476; neighbours 4 F at 1.87–2.17 Å, 1 O at 1.91 Å
Cu ×1 at 0.4771 0.7797 0.8617; neighbours 5 F at 1.87–2.30 Å
Cu ×1 at 0.9966 0.3603 0.3426; neighbours 4 F at 1.91–2.11 Å, 1 O at 1.93 Å
Cu ×1 at 0.4746 0.8366 0.3484; neighbours 4 F at 1.87–2.23 Å, 1 O at 1.94 Å
Cu ×1 at 0.4800 0.2564 0.6528; neighbours 4 F at 1.85–1.93 Å
Cu ×1 at 0.9811 0.7596 0.6345; neighbours 3 F at 1.89–2.25 Å
O ×1 at 0.2259 0.5903 0.2307; neighbours 3 Cu at 1.91–1.94 Å, 1 Mg at 2.14 Å
F ×1 at 0.7537 0.1207 0.1337; neighbours 1 Cu at 1.96 Å, 1 Mg at 2.03 Å
F ×1 at 0.2484 0.0971 0.2659; neighbours 3 Cu at 1.96–2.01 Å, 1 Mg at 2.27 Å
F ×1 at 0.7131 0.6098 0.0566; neighbours 2 Cu at 1.87–2.30 Å, 1 Mg at 1.97 Å
F ×1 at 0.7455 0.1097 0.4333; neighbours 2 Cu at 1.96–1.97 Å
F ×1 at 0.7400 0.6092 0.4000; neighbours 2 Cu at 1.87–1.91 Å
F ×1 at 0.2275 0.4337 0.5474; neighbours 3 Cu at 1.85–2.25 Å
F ×1 at 0.3018 0.9439 0.5717; neighbours 3 Cu at 1.89–2.23 Å
F ×1 at 0.6828 0.5712 0.7246; neighbours 3 Cu at 1.92 Å
F ×1 at 0.2629 0.9970 0.9826; neighbours 2 Cu at 1.89–2.17 Å, 1 Mg at 2.01 Å
F ×1 at 0.6754 0.0702 0.7927; neighbours 2 Cu at 1.89 Å
F ×1 at 0.2726 0.4769 0.9010; neighbours 1 Cu at 1.87 Å, 1 Mg at 1.97 Å
Volume 223.9 Å³ per formula unit, formation energy -1.908 eV/atom